Crystal structures (calculated, ±0.03 eV per atom)

### Li2ZnMn3O8
Space group P2_13 (No. 198), 56 atoms in the conventional cell
Cell: a = 8.142 Å
Li ×4; neighbours 6 O at 2.06–2.09 Å
Li ×4; neighbours 4 O at 1.94 Å
Mn ×12; neighbours 6 O at 1.84–1.96 Å
Zn ×4; neighbours 4 O at 1.94–1.97 Å
O ×12; neighbours 2 Mn at 1.84–1.88 Å, 2 Li at 1.94–2.09 Å
O ×4; neighbours 3 Mn at 1.93 Å, 1 Li at 1.95 Å
O ×12; neighbours 2 Mn at 1.87–1.93 Å, 1 Zn at 1.94 Å, 1 Li at 2.06 Å
O ×4; neighbours 3 Mn at 1.96 Å, 1 Zn at 1.97 Å
Volume 134.9 Å³ per formula unit, formation energy -28.61 eV per formula unit
Same arrangement of atoms: Li2ZnTi3O8, Li2CuFe3O8, Li2CoFe3O8, Li2NiFe3O8

### KSrNdSeO6
Space group F-43m (No. 216), 40 atoms in the conventional cell
Cell: a = 8.116 Å
K ×4; neighbours 12 O at 2.88 Å
Sr ×4; neighbours 12 O at 2.88 Å
Nd ×4; neighbours 6 O at 2.27 Å
Se ×4; neighbours 6 O at 1.79 Å
O ×24; neighbours 1 Se at 1.79 Å, 1 Nd at 2.27 Å, 2 K at 2.88 Å, 2 Sr at 2.88 Å
Volume 133.6 Å³ per formula unit, formation energy -22.91 eV per formula unit
Same arrangement of atoms: NaCoLaTbO6, SrCaEuWO6, KNdEuWO6, BaCeEuCrO6

* * *

Crystal structure (±1.5 kcal/mol per atom)

### ThMn2
Space group P6_3/mmc (No. 194), 12 atoms in the conventional cell
Cell: a = 5.456 Å, c = 8.873 Å
Th ×4 at 0.6667 0.3333 0.9377
Mn ×2 at 0.0000 0.0000 0.0000
Mn ×6 at 0.1647 0.3294 0.7500
Volume 57.2 Å³ per formula unit, formation energy 0 kcal/mol